# Crystal structures (calculated, ±1.2 kcal/mol per atom)

Zn3B
Space group Pm-3m (No. 221), 4 atoms in the conventional cell
Cell: a = 3.696 Å
Zn ×3 at 0.0000 0.5000 0.5000; neighbours 8 Zn at 2.61 Å
B ×1 at 0.0000 0.0000 0.0000
Volume 50.5 Å³ per formula unit, formation energy 55 kcal/mol

Li2NiSnO4
Space group I-4m2 (No. 119), 16 atoms in the conventional cell
Cell: a = 4.156 Å, c = 8.671 Å
Li ×2 at 0.5000 0.5000 0.5000; neighbours 6 O at 2.08–2.33 Å
Li ×2 at 0.5000 0.0000 0.2500; neighbours 6 O at 2.08–2.25 Å
Ni ×2 at 0.0000 0.5000 0.2500; neighbours 6 O at 2.08 Å
Sn ×2 at 0.0000 0.0000 0.5000; neighbours 6 O at 2.00–2.08 Å
O ×4 at 0.0000 0.0000 0.2689; neighbours 1 Sn at 2.00 Å, 3 Li at 2.08–2.33 Å, 2 Ni at 2.08 Å
O ×4 at 0.0000 0.5000 0.4902; neighbours 3 Li at 2.08–2.25 Å, 2 Sn at 2.08 Å, 1 Ni at 2.08 Å
Volume 74.9 Å³ per formula unit, formation energy -356 kcal/mol

SiO2
Space group P-4m2 (No. 115), 15 atoms in the conventional cell
Cell: a = 6.889 Å, c = 6.398 Å
Si ×4 at 0.7696 0.5000 0.6194; neighbours 4 O at 1.59–1.61 Å
Si ×1 at 0.5000 0.5000 0.0000; neighbours 4 O at 1.61 Å
O ×4 at 0.6917 0.5000 0.8564; neighbours 2 Si at 1.61 Å
O ×4 at 0.6910 0.6910 0.5000; neighbours 2 Si at 1.61 Å
O ×2 at 0.0000 0.5000 0.6205; neighbours 2 Si at 1.59 Å
Volume 60.7 Å³ per formula unit, formation energy -217 kcal/mol

KCaCeBiO6
Space group F-43m (No. 216), 40 atoms in the conventional cell
Cell: a = 8.474 Å
K ×4 at 0.7500 0.2500 0.2500; neighbours 12 O at 3.00 Å
Ca ×4 at 0.2500 0.2500 0.2500; neighbours 12 O at 3.00 Å
Ce ×4 at 0.0000 0.5000 0.5000; neighbours 6 O at 2.18 Å
Bi ×4 at 0.5000 0.0000 0.0000; neighbours 6 O at 2.06 Å
O ×24 at 0.7429 0.0000 0.0000; neighbours 1 Bi at 2.06 Å, 1 Ce at 2.18 Å, 2 K at 3.00 Å, 2 Ca at 3.00 Å
Volume 152.1 Å³ per formula unit, formation energy -532 kcal/mol

ZrFe3Co3Ga6
Space group P-1 (No. 2), 13 atoms in the conventional cell
Cell: a = 4.966 Å, b = 6.430 Å, c = 6.442 Å, α = 80.32 °, β = 67.71 °, γ = 67.84 °
Zr ×1 at 0.0000 0.0000 0.0000; neighbours 8 Ga at 2.80–2.92 Å, 6 Co at 3.16–3.24 Å, 6 Fe at 3.22–3.24 Å
Ga ×2 at 0.6768 0.8269 0.8218; neighbours 3 Co at 2.48–2.51 Å, 3 Fe at 2.49–2.52 Å, 3 Ga at 2.85–3.00 Å, 2 Zr at 2.88–2.92 Å
Ga ×2 at 0.0059 0.6657 0.3390; neighbours 3 Co at 2.53–2.61 Å, 3 Fe at 2.58–2.60 Å, 1 Ga at 2.71 Å, 1 Zr at 2.80 Å
Ga ×2 at 0.6638 0.3392 0.3448; neighbours 3 Co at 2.52–2.53 Å, 3 Fe at 2.53–2.57 Å, 3 Ga at 2.70–2.88 Å, 1 Zr at 2.92 Å
Fe ×1 at 0.5000 0.0000 0.5000; neighbours 4 Co at 2.46–2.48 Å, 6 Ga at 2.49–2.59 Å, 2 Zr at 3.24 Å
Fe ×1 at 0.0000 0.5000 0.0000; neighbours 2 Co at 2.44 Å, 2 Fe at 2.48 Å, 6 Ga at 2.52–2.60 Å, 2 Zr at 3.22 Å
Fe ×1 at 0.5000 0.5000 0.0000; neighbours 2 Co at 2.46 Å, 2 Fe at 2.48 Å, 6 Ga at 2.51–2.58 Å, 2 Zr at 3.24 Å
Co ×2 at 0.4876 0.2459 0.7606; neighbours 3 Fe at 2.44–2.46 Å, 6 Ga at 2.51–2.61 Å, 1 Co at 2.53 Å, 2 Zr at 3.16–3.24 Å
Co ×1 at 0.0000 0.0000 0.5000; neighbours 6 Ga at 2.48–2.53 Å, 2 Fe at 2.48 Å, 2 Co at 2.53 Å, 2 Zr at 3.22 Å
Volume 176.2 Å³ per formula unit, formation energy -99 kcal/mol

Ba3ErMn2O9
Space group P6_3/mmc (No. 194), 30 atoms in the conventional cell
Cell: a = 5.769 Å, c = 14.158 Å
Ba ×2 at 0.0000 0.0000 0.2500; neighbours 12 O at 2.89 Å
Ba ×4 at 0.3333 0.6667 0.4031; neighbours 12 O at 2.87–3.06 Å
Er ×2 at 0.0000 0.0000 0.5000; neighbours 6 O at 2.18 Å
Mn ×4 at 0.6667 0.3333 0.3410; neighbours 6 O at 1.84–1.94 Å, 1 Mn at 2.58 Å
O ×12 at 0.3551 0.1775 0.4108; neighbours 1 Mn at 1.84 Å, 1 Er at 2.18 Å, 4 Ba at 2.89–3.06 Å
O ×6 at 0.5211 0.4789 0.2500; neighbours 2 Mn at 1.94 Å, 4 Ba at 2.87–2.89 Å
Volume 204.0 Å³ per formula unit, formation energy -965 kcal/mol